# Relaxed crystal structures (calculated, ±0.07 eV per atom)

NaLaInSbO6
Space group F-43m (No. 216), 40 atoms in the conventional cell
Cell: a = 8.028 Å
Na ×4 at 0.2500 0.2500 0.7500
La ×4 at 0.2500 0.2500 0.2500
In ×4 at 0.0000 0.5000 0.0000
Sb ×4 at 0.0000 0.0000 0.0000
O ×24 at 0.2586 0.5000 0.0000
Volume 129.4 Å³ per formula unit, formation energy -22.61 eV per formula unit
Same arrangement of atoms: CaEuYSbO6, NaCaPrSeO6, BaSrGdBiO6, NaPrDySbO6

Mn8Zn14Ga27
Space group R-3 (No. 148), 147 atoms in the conventional cell
Cell: a = 13.502 Å, c = 14.498 Å
Mn ×18 at 0.9723 0.3197 0.9331
Mn ×6 at 0.6667 0.3333 0.1486
Zn ×18 at 0.7805 0.3291 0.9880
Zn ×18 at 0.4313 0.2217 0.8344
Zn ×3 at 0.6667 0.3333 0.8333
Zn ×3 at 0.3333 0.6667 0.6667
Ga ×18 at 0.0156 0.6715 0.8975
Ga ×18 at 0.8436 0.5102 0.1114
Ga ×18 at 0.1647 0.0079 0.8883
Ga ×18 at 0.5127 0.5204 0.6639
Ga ×9 at 0.3333 0.1667 0.6667
Volume 763.1 Å³ per formula unit, formation energy -6.15 eV per formula unit

ZrIrGe
Space group Pnma (No. 62), 12 atoms in the conventional cell
Cell: a = 6.559 Å, b = 4.017 Å, c = 7.511 Å
Zr ×4 at 0.5201 0.7500 0.6861
Ge ×4 at 0.2702 0.7500 0.1185
Ir ×4 at 0.6509 0.7500 0.0643
Volume 49.5 Å³ per formula unit, formation energy -2.92 eV per formula unit

CaCrP2O7
Space group P-1 (No. 2), 22 atoms in the conventional cell
Cell: a = 6.380 Å, b = 6.450 Å, c = 6.938 Å, α = 67.14 °, β = 85.45 °, γ = 82.39 °
Ca ×2 at 0.8537 0.2718 0.1551
Cr ×2 at 0.6626 0.1014 0.7638
P ×2 at 0.1570 0.2362 0.7379
P ×2 at 0.6352 0.6342 0.6782
O ×2 at 0.7780 0.5991 0.4888
O ×2 at 0.9825 0.1033 0.7226
O ×2 at 0.5832 0.2650 0.4020
O ×2 at 0.3605 0.6082 0.1600
O ×2 at 0.9141 0.6160 0.1428
O ×2 at 0.6542 0.9391 0.1707
O ×2 at 0.2539 0.2132 0.2537
Volume 130.3 Å³ per formula unit, formation energy -30.29 eV per formula unit

U3Au3Sn4
Space group I-43d (No. 220), 40 atoms in the conventional cell
Cell: a = 9.806 Å
U ×12 at 0.2500 0.6250 0.5000
Sn ×16 at 0.3408 0.3408 0.3408
Au ×12 at 0.2500 0.1250 0.5000
Volume 235.7 Å³ per formula unit, formation energy -3.95 eV per formula unit
Same arrangement of atoms: Dy3Cu3Sb4, Ce3Au3Bi4, Sm3Cu3Sb4, Nd3Au3Bi4

UCu5In
Space group Pnma (No. 62), 28 atoms in the conventional cell
Cell: a = 8.203 Å, b = 4.986 Å, c = 10.452 Å
U ×4 at 0.2527 0.7500 0.5597
In ×4 at 0.1377 0.7500 0.8602
Cu ×4 at 0.4148 0.7500 0.0170
Cu ×4 at 0.0596 0.7500 0.1019
Cu ×4 at 0.3178 0.7500 0.2448
Cu ×8 at 0.0693 0.0018 0.3117
Volume 106.9 Å³ per formula unit, formation energy -0.75 eV per formula unit

# Li2TIn in Fm-3m (No. 225): T = Er, Tm, Yb and Lu (±1.2 kcal/mol per atom)

| compound | a (Å) | T–Li distance (Å) | formation energy from the elements (kcal/mol) |
| --- | --- | --- | --- |
| Li2ErIn | 6.755 | 2.93 | -31 |
| Li2TmIn | 6.742 | 2.92 | -30 |
| Li2YbIn | 6.996 | 3.03 | -25 |
| Li2LuIn | 6.700 | 2.90 | -28 |

# Relaxed crystal structures (±0.03 eV/atom)

LiInO2
Space group I4_1/amd (No. 141), 16 atoms in the conventional cell, origin choice 2
Cell: a = 4.298 Å, c = 9.249 Å
Li ×4 at 0.0000 0.7500 0.6250; neighbours 6 O at 2.15–2.46 Å
In ×4 at 0.5000 0.2500 0.6250; neighbours 6 O at 2.15 Å
O ×8 at 0.5000 0.2500 0.8589; neighbours 3 Li at 2.15–2.46 Å, 3 In at 2.15 Å
Volume 42.7 Å³ per formula unit, formation energy -2.031 eV/atom
Same arrangement of atoms: CuGaSe2, LiGdSe2, LiZnO2, LiErS2

Li5InO4
Space group Pbca (No. 61), 80 atoms in the conventional cell
Cell: a = 9.191 Å, b = 9.295 Å, c = 9.442 Å
Li ×8 at 0.1118 0.0972 0.6366; neighbours 4 O at 1.89–2.18 Å
Li ×8 at 0.1220 0.6117 0.3387; neighbours 4 O at 1.89–2.21 Å
Li ×8 at 0.1272 0.3597 0.8849; neighbours 4 O at 1.95–1.98 Å
Li ×8 at 0.1467 0.3644 0.6207; neighbours 4 O at 1.92–2.07 Å
Li ×8 at 0.1590 0.6175 0.9002; neighbours 4 O at 1.88–2.17 Å
In ×8 at 0.0987 0.6484 0.6238; neighbours 4 O at 2.01–2.08 Å
O ×8 at 0.9947 0.7391 0.9722; neighbours 5 Li at 1.94–2.21 Å, 1 In at 2.01 Å
O ×8 at 0.0259 0.4911 0.7576; neighbours 5 Li at 1.89–2.17 Å, 1 In at 2.04 Å
O ×8 at 0.2376 0.5235 0.5007; neighbours 5 Li at 1.88–2.04 Å, 1 In at 2.08 Å
O ×8 at 0.2498 0.7460 0.7534; neighbours 5 Li at 1.92–2.18 Å, 1 In at 2.06 Å
Volume 100.8 Å³ per formula unit, formation energy -2.015 eV/atom

# Crystal structures of Li5InO4 (±7 meV/atom)

a) Pbca, 100.8 Å³ per formula unit, relative energy 0 meV/atom; a = 9.191 Å, b = 9.295 Å, c = 9.442 Å
   Li: 4 O at 1.88–2.21 Å
   In: 4 O at 2.01–2.08 Å
   O: 5 Li at 1.88–2.21 Å, 1 In at 2.01–2.08 Å
b) Pmmn, 105.0 Å³ per formula unit, relative energy 41 meV/atom; a = 6.492 Å, b = 6.867 Å, c = 4.710 Å
   Li: 4 O at 1.88–2.36 Å
   In: 4 O at 2.02–2.05 Å
   O: 5 Li at 1.88–2.36 Å, 1 In at 2.02–2.05 Å

# Crystal structures of LiIn3 (±0.6 kcal/mol)

1) I4/mmm, 89.2 Å³ per formula unit, relative energy 0.7 kcal/mol; a = 4.420 Å, c = 9.135 Å
   Li (0.000, 0.000, 0.000): 12 In at 3.13–3.18 Å
   In (0.500, 0.000, 0.750): 8 In at 3.13–3.18 Å, 4 Li at 3.18 Å
   In (0.000, 0.000, 0.500): 4 Li at 3.13 Å, 8 In at 3.18 Å
2) Pm-3m, 89.0 Å³ per formula unit, relative energy 0.0 kcal/mol; a = 4.465 Å
   Li (0.500, 0.500, 0.500): 12 In at 3.16 Å
   In (0.500, 0.000, 0.000): 4 Li at 3.16 Å, 8 In at 3.16 Å

# LiRIn2 in Fm-3m (No. 225): R = La, Sm, Gd, Tb and Er (±0.05 eV/atom)

compound: LiLaIn2, LiSmIn2, LiGdIn2, LiTbIn2, LiErIn2
a (Å): 7.428, 7.233, 7.200, 7.167, 7.111
volume per formula unit (Å³): 102.5, 94.6, 93.3, 92.0, 89.9
energy of formation (eV/atom): -0.438, -0.445, -0.427, -0.430, -0.432

# Crystal structures of MgIn2O4 (±7 meV/atom)

1) Fd-3m, 87.9 Å³ per formula unit, energy above the lowest 8 meV/atom; a = 8.892 Å
   Mg: 4 O at 2.02 Å
   In: 6 O at 2.17 Å
   O: 1 Mg at 2.02 Å, 3 In at 2.17 Å
2) Imma, 86.2 Å³ per formula unit, energy above the lowest 0 meV/atom; a = 6.206 Å, b = 6.317 Å, c = 8.791 Å
   Mg: 6 O at 2.10 Å
   In: 4 to 6 O at 2.06–2.15 Å
   O: 2 to 3 In at 2.06–2.15 Å, 1 to 2 Mg at 2.10 Å
3) Cm, 86.3 Å³ per formula unit, energy above the lowest 3 meV/atom; a = 10.752 Å, b = 6.318 Å, c = 25.674 Å, β = 98.2 °
   Mg: 4 to 6 O at 2.01–2.16 Å
   In: 4 to 6 O at 2.04–2.19 Å
   O: 2 to 4 In at 2.04–2.19 Å, 0 to 2 Mg at 2.01–2.16 Å

# MgL2In in Fm-3m (No. 225): L = Pr, Eu, Dy, Er, Tm and Yb (±0.05 eV/atom)

| compound | a (Å) | L–In distance (Å) | formation energy from the elements (eV/atom) |
| --- | --- | --- | --- |
| MgPr2In | 7.686 | 3.33 | -0.407 |
| MgEu2In | 7.976 | 3.45 | -0.340 |
| MgDy2In | 7.440 | 3.22 | -0.396 |
| MgEr2In | 7.384 | 3.20 | -0.382 |
| MgTm2In | 7.368 | 3.19 | -0.367 |
| MgYb2In | 7.651 | 3.31 | -0.334 |